## Lowest-energy products of mixtures of solids, 0 K (computed)

TbF3 + Nb: no products of lower energy found
HoCl3 + Cr: no products of lower energy found
KF + Co: no products of lower energy found
2 EuF2 + GeF2 -> Ge + 2 EuF3   −180 ± 17 kJ/mol
5 La2Se3 + 10 GeSe -> 7 Ge + 3 GeSe2 + La10Se19   −35 ± 150 kJ/mol
DyI3 + Al: no products of lower energy found
MoCl6 + NaCl: no products of lower energy found
Ga2Se3 + 3 Cd -> 2 Ga + 3 CdSe   −78 ± 30 kJ/mol
Rh2O3 + IrO2: no products of lower energy found
PbS + Ac2S3: no products of lower energy found

* * *

Y2Se3 + Ce2Se3: no products of lower energy found
3 GaN + 4 Ce = CeGa3 + 3 CeN   −8.24 ± 0.8 eV

* * *

Tm2Te3 + Mg ⟶ MgTe + 2 TmTe   -0.40 ± 0.2 eV
ZnI2 + In: no products of lower energy found
PmI3 + YI3: no products of lower energy found
4 OsS2 + 9 Co ⟶ 4 Os + Co9S8   -3.09 ± 0.7 eV